Relaxed crystal structures (calculated, machine-learned potential, ±0.03 eV/atom)

### Li2MnO3
Space group C2/m (No. 12), 24 atoms in the conventional cell
Cell: a = 12.315 Å, b = 2.822 Å, c = 5.807 Å, β = 103.90 °
Li ×2 at 0.5000 0.0000 0.5000; neighbours 6 O at 2.03–2.06 Å
Li ×2 at 0.5000 0.0000 0.0000; neighbours 6 O at 2.03 Å
Li ×4 at 0.3429 0.5000 0.1633; neighbours 6 O at 2.02–2.17 Å
Mn ×4 at 0.3406 0.5000 0.6744; neighbours 6 O at 1.76–2.02 Å
O ×4 at 0.8296 0.5000 0.8863; neighbours 2 Mn at 1.90 Å, 4 Li at 2.04–2.12 Å
O ×4 at 0.6718 0.0000 0.5608; neighbours 3 Mn at 1.94–2.02 Å, 3 Li at 2.06–2.17 Å
O ×4 at 0.5118 0.5000 0.2565; neighbours 1 Mn at 1.76 Å, 5 Li at 2.02 Å
Volume 49.0 Å³ per formula unit, formation energy -2.155 eV/atom

### Li9Mn7O16
Space group C2 (No. 5), 64 atoms in the conventional cell
Cell: a = 17.648 Å, b = 5.605 Å, c = 5.679 Å, β = 90.26 °
Li ×4 at 0.8914 0.2591 0.2472; neighbours 5 O at 1.93–2.16 Å
Li ×4 at 0.6301 0.2478 0.7460; neighbours 5 O at 2.04–2.11 Å
Li ×4 at 0.7509 0.4996 0.5004; neighbours 6 O at 2.07–2.17 Å
Li ×2 at 0.5000 0.5018 0.0000; neighbours 6 O at 1.99–2.21 Å
Li ×2 at 0.5000 0.9972 0.0000; neighbours 6 O at 2.09–2.17 Å
Li ×2 at 0.5000 0.9956 0.5000; neighbours 6 O at 1.98–2.27 Å
Mn ×2 at 0.5000 0.5026 0.5000; neighbours 6 O at 1.88–2.26 Å
Mn ×4 at 0.8804 0.2518 0.7468; neighbours 6 O at 1.91–2.34 Å, 2 Mn at 2.79–2.82 Å
Mn ×4 at 0.7506 1.0000 0.0003; neighbours 6 O at 1.91–2.26 Å, 2 Mn at 2.80 Å
Mn ×4 at 0.6214 0.2494 0.2530; neighbours 6 O at 1.85–2.04 Å, 2 Mn at 2.79–2.82 Å
O ×4 at 0.5006 0.7365 0.2631; neighbours 2 Mn at 1.88–2.10 Å, 4 Li at 1.93–2.09 Å
O ×4 at 0.7483 0.2497 0.7726; neighbours 3 Mn at 1.91–2.34 Å, 3 Li at 2.09 Å
O ×4 at 0.8718 0.5030 0.5203; neighbours 2 Mn at 1.89–1.91 Å, 4 Li at 2.04–2.27 Å
O ×4 at 0.6251 0.4998 0.0204; neighbours 3 Mn at 1.93–2.20 Å, 3 Li at 2.11–2.21 Å
O ×4 at 0.7630 0.7496 0.7672; neighbours 3 Mn at 1.94–2.04 Å, 2 Li at 2.07 Å
O ×4 at 0.6227 0.0030 0.0193; neighbours 3 Mn at 1.92–2.26 Å, 3 Li at 2.05–2.17 Å
O ×4 at 0.5168 0.2565 0.2622; neighbours 2 Mn at 1.85–1.95 Å, 3 Li at 2.01–2.10 Å
O ×4 at 0.8720 0.9957 0.5174; neighbours 3 Mn at 1.90–2.26 Å, 3 Li at 2.04–2.17 Å
Volume 280.8 Å³ per formula unit, formation energy -2.173 eV/atom